# Relaxed crystal structures (computed, from a machine-learned potential, ±0.05 eV per atom)

### Sc2RhAg
Space group P4/mmm (No. 123), 4 atoms in the conventional cell
Cell: a = 4.692 Å, c = 3.250 Å
Sc ×2 at 0.5000 0.0000 0.0000; neighbours 4 Rh at 2.85 Å, 4 Ag at 2.85 Å, 6 Sc at 3.25–3.32 Å
Ag ×1 at 0.0000 0.0000 0.5000; neighbours 8 Sc at 2.85 Å, 2 Ag at 3.25 Å, 4 Rh at 3.32 Å
Rh ×1 at 0.5000 0.5000 0.5000; neighbours 8 Sc at 2.85 Å, 2 Rh at 3.25 Å, 4 Ag at 3.32 Å
Volume 71.6 Å³ per formula unit, formation energy -2.33 eV per formula unit

### BaFeSi4O10
Space group P4/nmm (No. 129), 32 atoms in the conventional cell, origin choice 2
Cell: a = 7.584 Å, c = 7.868 Å
Ba ×2 at 0.7500 0.2500 0.0000; neighbours 12 O at 2.86–3.08 Å
Fe ×2 at 0.2500 0.2500 0.8252; neighbours 4 O at 1.97 Å
Si ×8 at 0.0420 0.0420 0.3041; neighbours 4 O at 1.58–1.63 Å
O ×4 at 0.0000 0.5000 0.5000; neighbours 2 Si at 1.61 Å
O ×8 at 0.5663 0.5663 0.1688; neighbours 1 Si at 1.58 Å, 1 Fe at 1.97 Å, 2 Ba at 3.08 Å
O ×8 at 0.2500 0.4974 0.2701; neighbours 2 Si at 1.63 Å, 1 Ba at 2.86 Å
Volume 226.3 Å³ per formula unit, formation energy -48.49 eV per formula unit

### MgH36B12O12
Space group P1 (No. 1), 122 atoms in the conventional cell
Cell: a = 10.972 Å, b = 11.320 Å, c = 11.451 Å, α = 63.53 °, β = 62.27 °, γ = 63.36 °
Mg: neighbours 6 O at 2.03–2.13 Å
B: neighbours 1 H at 1.19 Å, 5 B at 1.77 Å
H: neighbours 0 to 1 O at 0.96–0.98 Å, 0 to 1 B at 1.19 Å
O: neighbours 2 H at 0.96–0.98 Å, 0 to 1 Mg at 2.03–2.13 Å
Volume 536.8 Å³ per formula unit, formation energy -48.30 eV per formula unit

* * *

# Crystal structures of ScRhGe (±0.5 kcal/mol)

1) Pnma, 49.1 Å³ per formula unit, energy above the lowest 0.0 kcal/mol; a = 6.488 Å, b = 4.096 Å, c = 7.390 Å
   Sc (0.014, 0.750, 0.306): 6 Ge at 2.83–3.47 Å, 6 Rh at 2.87–3.12 Å, 6 Sc at 3.35–4.10 Å
   Ge (0.278, 0.750, 0.615): 4 Rh at 2.46–2.52 Å, 6 Sc at 2.83–3.47 Å
   Rh (0.157, 0.750, 0.939): 4 Ge at 2.46–2.52 Å, 6 Sc at 2.87–3.12 Å, 2 Rh at 3.03 Å
2) P-62m, 48.5 Å³ per formula unit, energy above the lowest 0.0 kcal/mol; a = 6.648 Å, c = 3.800 Å
   Sc (0.000, 0.418, 0.500): 5 Ge at 2.75–2.78 Å, 6 Rh at 2.94–3.08 Å, 6 Sc at 3.45–3.80 Å
   Ge (0.333, 0.667, 0.000): 3 Rh at 2.56 Å, 6 Sc at 2.75 Å
   Ge (0.000, 0.000, 0.500): 6 Rh at 2.50 Å, 3 Sc at 2.78 Å
   Rh (0.000, 0.756, 0.000): 4 Ge at 2.50–2.56 Å, 2 Rh at 2.81 Å, 6 Sc at 2.94–3.08 Å

* * *

# ScRh2Z in Fm-3m (No. 225): Z = Al, In and Tl (±0.05 eV per atom)

compound  a (Å)  Z–Rh distance (Å)  formation energy (eV per formula unit)
ScRh2Al   6.162  2.67               -4.50
ScRh2In   6.344  2.75               -3.73
ScRh2Tl   6.407  2.77               -2.75

* * *

# Sc2RhZ in Fm-3m (No. 225): Z = Ni, Pd and Pt

compound: Sc2RhNi, Sc2RhPd, Sc2RhPt
a (Å): 6.368, 6.475, 6.465
volume per formula unit (Å³): 64.6, 67.9, 67.6
Z–Sc distance (Å): 2.76, 2.80, 2.80
energy of formation (eV per formula unit): -3.03, -3.86, -4.45